# Crystal structures of NdRh3Si2 (calculated, ±0.9 kcal/mol)

a) P6/mmm, 96.1 Å³ per formula unit, energy above the lowest 6.3 kcal/mol; a = 5.528 Å, c = 3.630 Å
   Nd (0.000, 0.000, 0.000): 6 Si at 3.19 Å, 12 Rh at 3.31 Å, 2 Nd at 3.63 Å
   Si (0.667, 0.333, 0.000): 6 Rh at 2.42 Å, 3 Nd at 3.19 Å
   Rh (0.500, 0.000, 0.500): 4 Si at 2.42 Å, 4 Rh at 2.76 Å, 4 Nd at 3.31 Å
b) Imma, 95.1 Å³ per formula unit, energy above the lowest 0.0 kcal/mol; a = 7.107 Å, b = 9.643 Å, c = 5.550 Å
   Nd (0.500, 0.250, 0.787): 12 Rh at 3.09–3.53 Å, 6 Si at 3.16–3.31 Å, 2 Nd at 3.58 Å
   Si (0.500, 0.078, 0.303): 6 Rh at 2.40–2.45 Å, 1 Si at 2.65 Å, 3 Nd at 3.16–3.31 Å
   Rh (0.215, 0.000, 0.500): 4 Si at 2.40–2.42 Å, 5 Rh at 2.79–3.06 Å, 4 Nd at 3.09–3.53 Å
   Rh (0.250, 0.250, 0.250): 4 Si at 2.45 Å, 4 Rh at 2.79 Å, 4 Nd at 3.12–3.47 Å

# Crystal structures of NdRu2 (±1.9 kJ/mol)

a) P6_3/mmc, 54.3 Å³ per formula unit, energy above the lowest 0.0 kJ/mol; a = 5.283 Å, c = 8.983 Å
   Nd (0.333, 0.667, 0.433): 12 Ru at 3.11–3.22 Å, 4 Nd at 3.28 Å
   Ru (0.000, 0.000, 0.500): 6 Ru at 2.73 Å, 6 Nd at 3.11 Å
   Ru (0.831, 0.169, 0.250): 6 Ru at 2.60–2.73 Å, 6 Nd at 3.11–3.22 Å
b) Fd-3m, 54.4 Å³ per formula unit, energy above the lowest 5.9 kJ/mol; a = 7.580 Å; origin choice 2
   Nd (0.125, 0.125, 0.625): 12 Ru at 3.14 Å, 4 Nd at 3.28 Å
   Ru (0.250, 0.250, 0.000): 6 Ru at 2.68 Å, 6 Nd at 3.14 Å

# Crystal structures of NdSe2

A) P2_1/c, 71.8 Å³ per formula unit, relative energy 0.0 kJ/mol; a = 8.357 Å, b = 4.142 Å, c = 8.296 Å, β = 90.1 °
   Nd (0.224, 0.723, 0.873): 9 Se at 2.95–3.20 Å
   Se (0.502, 0.817, 0.118): 1 Se at 2.48 Å, 4 Nd at 2.98–3.20 Å
   Se (0.133, 0.244, 0.625): 5 Nd at 2.95–3.14 Å

B) P4/nmm, 70.8 Å³ per formula unit, relative energy 7.8 kJ/mol; a = 4.106 Å, c = 8.398 Å; origin choice 2
   Nd (0.250, 0.250, 0.725): 9 Se at 3.00–3.09 Å
   Se (0.250, 0.750, 0.000): 4 Nd at 3.09 Å
   Se (0.250, 0.250, 0.367): 5 Nd at 3.00 Å

# Crystal structures of NdSm3Sb3 (±7 meV/atom)

A) Cc, 202.7 Å³ per formula unit, energy above the lowest 0 meV/atom; a = 9.325 Å, b = 13.188 Å, c = 8.075 Å, β = 125.3 °
   Nd (0.573, 0.928, 0.000): 6 Sb at 3.12–3.34 Å, 9 Sm at 3.58–4.47 Å, 2 Nd at 4.46 Å
   Sm (0.322, 0.823, 0.500): 6 Sb at 3.11–3.34 Å, 8 Sm at 3.58–4.47 Å, 3 Nd at 3.58–4.04 Å
   Sm (0.500, 0.500, 0.145): 6 Sb at 3.11–3.34 Å, 8 Sm at 3.57–4.47 Å, 3 Nd at 3.58–4.47 Å
   Sm (0.605, 0.750, 0.355): 6 Sb at 3.11–3.34 Å, 8 Sm at 3.57–4.47 Å, 3 Nd at 3.58–4.47 Å
   Sb (0.751, 0.875, 0.751): 6 Sm at 3.11–3.34 Å, 2 Nd at 3.12–3.34 Å
   Sb (0.311, 0.063, 0.624): 6 Sm at 3.11–3.34 Å, 2 Nd at 3.13 Å
   Sb (0.438, 0.687, 0.875): 6 Sm at 3.12–3.34 Å, 2 Nd at 3.34 Å

B) P2_13, 202.7 Å³ per formula unit, energy above the lowest 0 meV/atom; a = 9.325 Å
   Nd (0.072, 0.572, 0.928): 6 Sb at 3.12–3.34 Å, 11 Sm at 3.58–4.47 Å
   Sm (0.822, 0.322, 0.178): 6 Sb at 3.12–3.34 Å, 7 Sm at 3.58–4.47 Å, 4 Nd at 4.03–4.47 Å
   Sm (0.927, 0.927, 0.927): 6 Sb at 3.12–3.34 Å, 3 Nd at 3.58 Å, 8 Sm at 4.03–4.47 Å
   Sm (0.823, 0.677, 0.323): 6 Sb at 3.12–3.34 Å, 7 Sm at 3.58–4.47 Å, 4 Nd at 4.05–4.46 Å
   Sb (0.749, 0.625, 0.000): 6 Sm at 3.12–3.34 Å, 2 Nd at 3.12–3.34 Å